Crystal structures (computed, machine-learned potential, ±0.03 eV/atom)

### Tl2Ba2Mg2Ni3O10
Space group Cm (No. 8), 38 atoms in the conventional cell
Cell: a = 39.067 Å, b = 3.563 Å, c = 3.700 Å, β = 95.41 °
Ba ×2 at 0.6395 0.5000 0.0877
Ba ×2 at 0.8543 0.0000 0.8038
Mg ×2 at 0.9576 0.0000 0.9066
Mg ×2 at 0.5476 0.5000 0.9960
Tl ×2 at 0.7158 0.0000 0.6608
Tl ×2 at 0.7763 0.5000 0.2221
Ni ×2 at 0.9184 0.5000 0.3676
Ni ×2 at 0.5817 0.0000 0.5299
Ni ×2 at 0.5013 0.0000 0.4500
O ×2 at 0.8971 0.0000 0.3465
O ×2 at 0.8275 0.5000 0.2775
O ×2 at 0.9345 0.5000 0.8836
O ×2 at 0.7689 0.0000 0.7243
O ×2 at 0.5196 0.0000 0.9682
O ×2 at 0.5917 0.0000 0.0399
O ×2 at 0.6641 0.0000 0.6127
O ×2 at 0.5698 0.5000 0.5180
O ×2 at 0.7227 0.5000 0.1781
O ×2 at 0.9789 0.0000 0.4278
Volume 256.3 Å³ per formula unit, formation energy -1.749 eV/atom

### Ba2MgNiWO6
Space group P1 (No. 1), 11 atoms in the conventional cell
Cell: a = 5.950 Å, b = 6.017 Å, c = 6.637 Å, α = 72.08 °, β = 89.65 °, γ = 61.49 °
Ba ×1 at 0.6572 0.6908 0.1429
Ba ×1 at 0.2939 0.4122 0.7515
Mg ×1 at 0.9531 0.0864 0.6625
Ni ×1 at 0.6128 0.7706 0.6501
W ×1 at 0.9950 0.0169 0.2171
O ×1 at 0.6623 0.2309 0.1012
O ×1 at 0.8502 0.8202 0.7864
O ×1 at 0.2055 0.1484 0.1446
O ×1 at 0.7093 0.4705 0.5767
O ×1 at 0.3161 0.9390 0.7639
O ×1 at 0.1196 0.6642 0.3177
Volume 195.8 Å³ per formula unit, formation energy -2.215 eV/atom

### Ba2MgNi3YO8
Space group Amm2 (No. 38), 30 atoms in the conventional cell
Cell: a = 3.629 Å, b = 4.005 Å, c = 26.856 Å
Ba ×2 at 0.0000 0.0000 0.4438
Ba ×2 at 0.0000 0.5000 0.0908
Y ×2 at 0.0000 0.5000 0.2326
Mg ×2 at 0.5000 0.0000 0.3196
Ni ×2 at 0.0000 0.5000 0.3522
Ni ×2 at 0.5000 0.0000 0.0246
Ni ×2 at 0.5000 0.0000 0.1696
O ×2 at 0.5000 0.5000 0.2884
O ×2 at 0.0000 0.0000 0.3383
O ×2 at 0.5000 0.5000 0.0153
O ×2 at 0.5000 0.5000 0.3932
O ×2 at 0.0000 0.0000 0.2030
O ×2 at 0.5000 0.5000 0.1788
O ×2 at 0.5000 0.0000 0.0971
O ×2 at 0.0000 0.0000 0.0097
Volume 195.1 Å³ per formula unit, formation energy -2.240 eV/atom

### BaMgO2
Space group P3_121 (No. 152), 12 atoms in the conventional cell
Cell: a = 5.874 Å, c = 6.727 Å
Ba ×3 at 0.0000 0.6539 0.1667
Mg ×3 at 0.0000 0.5753 0.6667
O ×6 at 0.2974 0.8691 0.5397
Volume 67.0 Å³ per formula unit, formation energy -2.928 eV/atom
Same arrangement of atoms: BaZnO2

### BaMg3O4
Space group Cm (No. 8), 16 atoms in the conventional cell
Cell: a = 5.822 Å, b = 5.822 Å, c = 6.781 Å, β = 90.84 °
Ba ×2 at 0.5047 0.5000 0.1024
Mg ×4 at 0.2468 0.7509 0.5875
Mg ×2 at 0.0009 0.5000 0.8634
O ×4 at 0.7516 0.7506 0.8925
O ×2 at 0.9960 0.5000 0.5695
O ×2 at 0.4952 0.5000 0.5048
Volume 114.9 Å³ per formula unit, formation energy -2.798 eV/atom

### Ba2MgP2O8
Space group P2_1/c (No. 14), 52 atoms in the conventional cell
Cell: a = 5.281 Å, b = 8.793 Å, c = 16.904 Å, β = 107.69 °
Ba ×4 at 0.9729 0.1580 0.2289
Ba ×4 at 0.8178 0.7042 0.5199
Mg ×4 at 0.5915 0.4865 0.8656
P ×4 at 0.1865 0.9123 0.4223
P ×4 at 0.5808 0.3902 0.3338
O ×4 at 0.2886 0.3893 0.3335
O ×4 at 0.6860 0.2261 0.3332
O ×4 at 0.7571 0.4726 0.4115
O ×4 at 0.6040 0.4720 0.2557
O ×4 at 0.1011 0.3613 0.1228
O ×4 at 0.7679 0.0834 0.4849
O ×4 at 0.6173 0.1971 0.5995
O ×4 at 0.7672 0.9330 0.6139
Volume 187.0 Å³ per formula unit, formation energy -3.191 eV/atom